MgMo3O8 polymorphs (calculated, ±1.9 kcal/mol)

A) P2_1, 137.2 Å³ per formula unit, relative energy 0.0 kcal/mol
   Mg: 6 O at 2.07–2.14 Å
   Mo: 6 O at 1.71–2.41 Å, 1 to 2 Mo at 2.59 Å
   O: 2 to 3 Mo at 1.71–2.41 Å, 0 to 1 Mg at 2.07–2.14 Å
B) P2_1, 141.8 Å³ per formula unit, relative energy 14.3 kcal/mol
   Mg: 6 O at 2.01–2.26 Å
   Mo: 6 O at 1.74–2.35 Å, 1 to 2 Mo at 2.59 Å
   O: 2 to 3 Mo at 1.74–2.35 Å, 0 to 1 Mg at 2.01–2.26 Å

---

MgMoO3 polymorphs (±0.8 kcal/mol)

1) P4mm, 63.4 Å³ per formula unit, relative energy 29.4 kcal/mol; a = 4.067 Å, c = 3.836 Å
   Mg (0.000, 0.000, 0.344): 4 O at 2.05 Å
   Mo (0.500, 0.500, 0.422): 6 O at 1.90–2.03 Å
   O (0.000, 0.500, 0.408): 2 Mo at 2.03 Å, 2 Mg at 2.05 Å
   O (0.500, 0.500, 0.918): 2 Mo at 1.90–1.93 Å

2) Pnma, 52.2 Å³ per formula unit, relative energy 0.0 kcal/mol; a = 5.310 Å, b = 7.595 Å, c = 5.176 Å
   Mg (0.041, 0.250, 0.007): 4 O at 2.01–2.08 Å
   Mo (0.000, 0.000, 0.500): 6 O at 1.99–2.06 Å
   O (0.585, 0.750, 0.873): 2 Mg at 2.01–2.08 Å, 2 Mo at 2.06 Å
   O (0.322, 0.434, 0.673): 2 Mo at 1.99 Å, 1 Mg at 2.04 Å

---

Relaxed crystal structures (±0.05 eV per atom)

Mg6VMo
Space group Amm2 (No. 38), 16 atoms in the conventional cell
Cell: a = 4.901 Å, b = 5.839 Å, c = 10.825 Å
Mg ×4 at 0.0000 0.2502 0.4232; neighbours 8 Mg at 2.92–3.07 Å, 2 V at 3.05–3.10 Å, 2 Mo at 3.07–3.08 Å
Mg ×4 at 0.5000 0.7445 0.0860; neighbours 8 Mg at 2.86–3.26 Å, 2 Mo at 2.99 Å, 2 V at 3.01 Å
Mg ×2 at 0.5000 0.0000 0.3189; neighbours 10 Mg at 2.92–3.22 Å, 2 V at 2.93 Å
Mg ×2 at 0.5000 0.5000 0.3180; neighbours 10 Mg at 2.89–3.26 Å, 2 Mo at 2.90 Å
V ×2 at 0.0000 0.0000 0.1708; neighbours 2 Mo at 2.92 Å, 10 Mg at 2.93–3.10 Å
Mo ×2 at 0.0000 0.5000 0.1741; neighbours 10 Mg at 2.90–3.08 Å, 2 V at 2.92 Å
Volume 154.9 Å³ per formula unit, formation energy 2.71 eV per formula unit

---

Mg14MoW
Space group P-6m2 (No. 187), 16 atoms in the conventional cell
Cell: a = 6.183 Å, c = 9.843 Å
Mg ×3 at 0.0032 0.5016 0.0000; neighbours 10 Mg at 3.04–3.12 Å, 2 Mo at 3.09 Å
Mg ×3 at 0.0025 0.5012 0.5000; neighbours 10 Mg at 3.05–3.11 Å, 2 W at 3.09 Å
Mg ×6 at 0.1559 0.8441 0.2505; neighbours 10 Mg at 2.89–3.29 Å, 1 W at 2.97 Å, 1 Mo at 2.98 Å
Mg ×2 at 0.6667 0.3333 0.2493; neighbours 12 Mg at 3.04–3.09 Å
Mo ×1 at 0.0000 0.0000 0.0000; neighbours 12 Mg at 2.98–3.09 Å
W ×1 at 0.0000 0.0000 0.5000; neighbours 12 Mg at 2.97–3.09 Å
Volume 325.9 Å³ per formula unit, formation energy 4.25 eV per formula unit

---

Mg6MoW
Space group Amm2 (No. 38), 16 atoms in the conventional cell
Cell: a = 4.887 Å, b = 5.719 Å, c = 10.776 Å
Mg ×4 at 0.0000 0.2496 0.4237; neighbours 8 Mg at 2.86–3.06 Å, 2 W at 3.04–3.06 Å, 2 Mo at 3.05 Å
Mg ×4 at 0.5000 0.7493 0.0862; neighbours 8 Mg at 2.85–3.25 Å, 2 W at 2.98 Å, 2 Mo at 2.98 Å
Mg ×2 at 0.5000 0.0000 0.3154; neighbours 10 Mg at 2.86–3.25 Å, 2 Mo at 2.88 Å
Mg ×2 at 0.5000 0.5000 0.3156; neighbours 10 Mg at 2.85–3.25 Å, 2 W at 2.89 Å
Mo ×2 at 0.0000 0.0000 0.1733; neighbours 2 W at 2.86 Å, 10 Mg at 2.88–3.05 Å
W ×2 at 0.0000 0.5000 0.1730; neighbours 2 Mo at 2.86 Å, 10 Mg at 2.89–3.06 Å
Volume 150.6 Å³ per formula unit, formation energy 3.49 eV per formula unit

---

Relaxed crystal structure (±3 kJ/mol per atom)

MgMo4O8
Space group P1 (No. 1), 13 atoms in the conventional cell
Cell: a = 5.683 Å, b = 5.687 Å, c = 6.132 Å, α = 63.61 °, β = 63.47 °, γ = 60.53 °
Mg ×1 at 0.4703 0.4998 0.4888; neighbours 6 O at 2.12–2.16 Å
Mo ×1 at 0.5032 0.4701 0.9881; neighbours 6 O at 2.04–2.09 Å, 3 Mo at 2.49–2.69 Å
Mo ×1 at 0.5196 0.0177 0.0028; neighbours 6 O at 2.02–2.10 Å, 4 Mo at 2.49–2.88 Å
Mo ×1 at 0.0233 0.5179 0.0208; neighbours 6 O at 1.99–2.14 Å, 4 Mo at 2.53–2.88 Å
Mo ×1 at 0.9724 0.0009 0.9888; neighbours 6 O at 2.08–2.14 Å, 3 Mo at 2.49–2.69 Å
O ×1 at 0.7361 0.7467 0.2626; neighbours 3 Mo at 2.01–2.11 Å, 1 Mg at 2.16 Å
O ×1 at 0.7492 0.2558 0.7223; neighbours 3 Mo at 2.04–2.08 Å, 1 Mg at 2.14 Å
O ×1 at 0.2338 0.2478 0.7953; neighbours 3 Mo at 2.06–2.14 Å, 1 Mg at 2.15 Å
O ×1 at 0.2605 0.7485 0.7436; neighbours 3 Mo at 2.03–2.10 Å, 1 Mg at 2.12 Å
O ×1 at 0.2534 0.2376 0.2590; neighbours 3 Mo at 1.99–2.08 Å
O ×1 at 0.7432 0.7206 0.8146; neighbours 3 Mo at 2.03–2.07 Å
O ×1 at 0.7599 0.2732 0.2187; neighbours 3 Mo at 2.05–2.14 Å, 1 Mg at 2.12 Å
O ×1 at 0.2751 0.7635 0.1946; neighbours 3 Mo at 2.09–2.12 Å, 1 Mg at 2.12 Å
Volume 147.8 Å³ per formula unit, formation energy -2576 kJ/mol